Crystal structures of Na4XeO14 (computed, machine-learned potential, ±12 kJ/mol)

A) P2_1/c, 307.7 Å³ per formula unit, energy above the lowest 185.8 kJ/mol
   Na: 6 to 8 O at 2.25–2.99 Å
   Xe: 2 O at 1.91–2.56 Å
   O: 0 to 2 O at 1.20–1.38 Å, 0 to 3 Na at 2.25–2.99 Å, 0 to 1 Xe at 1.91–2.56 Å

B) P1, 344.4 Å³ per formula unit, energy above the lowest 0.0 kJ/mol
   Na: 6 to 10 O at 2.30–3.03 Å
   O: 1 to 2 O at 1.20–1.38 Å, 0 to 4 Na at 2.30–3.03 Å

Crystal structures of Na5AlH8O8 (±7 meV/atom)

a) P4_32_12, 202.6 Å³ per formula unit, relative energy 0 meV/atom; a = 9.232 Å, c = 9.508 Å
   Na: 6 O at 2.24–2.72 Å
   Al: 6 O at 1.93 Å
   H: 1 O at 0.96 Å
   O: 1 H at 0.96 Å, 0 to 1 Al at 1.93 Å, 3 to 5 Na at 2.24–2.72 Å

b) P4_12_12, 202.6 Å³ per formula unit, relative energy 0 meV/atom; a = 9.233 Å, c = 9.509 Å
   Na: 6 O at 2.25–2.72 Å
   Al: 6 O at 1.93 Å
   H: 1 O at 0.96 Å
   O: 1 H at 0.96 Å, 0 to 1 Al at 1.93 Å, 3 to 5 Na at 2.25–2.72 Å

Crystal structures of Na5As2O18 (±16 kJ/mol)

1) Pc, 411.0 Å³ per formula unit, energy above the lowest 0.0 kJ/mol
   Na: 4 to 7 O at 2.17–3.03 Å
   As: 4 O at 1.65–1.79 Å
   O: 0 to 2 O at 1.20–1.36 Å, 0 to 3 Na at 2.17–3.03 Å, 0 to 2 As at 1.65–1.79 Å

2) Pc, 380.9 Å³ per formula unit, energy above the lowest 645.8 kJ/mol
   Na: 4 to 6 O at 2.23–2.97 Å
   As: 4 O at 1.64–1.79 Å
   O: 0 to 2 O at 1.20–1.44 Å, 0 to 4 Na at 2.23–2.97 Å, 0 to 2 As at 1.64–1.79 Å

Crystal structures of Na5Bi2C4PO16 (±4 kcal/mol)

a) P1, 357.8 Å³ per formula unit, relative energy 5.0 kcal/mol
   Na: 4 to 7 O at 2.16–3.04 Å
   Bi: 6 to 8 O at 2.17–2.84 Å
   P: 4 O at 1.52–1.56 Å
   C: 3 O at 1.23–1.34 Å
   O: 0 to 1 C at 1.23–1.34 Å, 0 to 4 Na at 2.16–3.04 Å, 0 to 2 Bi at 2.17–2.84 Å, 0 to 1 P at 1.52–1.56 Å

b) P1, 356.0 Å³ per formula unit, relative energy 0.0 kcal/mol
   Na: 5 to 7 O at 2.14–3.04 Å
   Bi: 6 to 8 O at 2.15–2.90 Å
   P: 4 O at 1.52–1.56 Å
   C: 3 O at 1.23–1.33 Å
   O: 0 to 1 C at 1.23–1.33 Å, 0 to 2 Bi at 2.15–2.90 Å, 0 to 4 Na at 2.14–3.04 Å, 0 to 1 P at 1.52–1.56 Å

c) Cc, 349.0 Å³ per formula unit, relative energy 3.2 kcal/mol
   Na: 5 to 6 O at 2.22–2.73 Å
   Bi: 7 O at 2.20–2.84 Å
   P: 4 O at 1.53–1.57 Å
   C: 3 O at 1.24–1.33 Å
   O: 0 to 1 C at 1.24–1.33 Å, 0 to 2 Bi at 2.20–2.84 Å, 0 to 4 Na at 2.22–2.73 Å, 0 to 1 P at 1.53–1.57 Å

d) Fdd2, 376.6 Å³ per formula unit, relative energy 15.9 kcal/mol
   Na: 5 to 8 O at 2.18–2.94 Å
   Bi: 7 O at 2.18–2.92 Å
   P: 4 O at 1.53–1.55 Å
   C: 3 O at 1.26–1.32 Å
   O: 0 to 1 C at 1.26–1.32 Å, 0 to 2 Bi at 2.18–2.92 Å, 1 to 3 Na at 2.18–2.94 Å, 0 to 1 P at 1.53–1.55 Å

Crystal structures of Na5Co2C4PO16 (±18 kJ/mol)

1) C2, 328.2 Å³ per formula unit, relative energy 0.0 kJ/mol; a = 13.689 Å, b = 13.820 Å, c = 9.649 Å, β = 134.0 °
   Na: 5 to 6 O at 2.24–2.82 Å
   Co: 6 O at 1.94–2.13 Å
   P: 4 O at 1.51–1.55 Å
   C: 3 O at 1.27–1.30 Å
   O: 0 to 1 C at 1.27–1.30 Å, 0 to 1 Co at 1.94–2.13 Å, 1 to 3 Na at 2.24–2.82 Å, 0 to 1 P at 1.51–1.55 Å

2) C2/c, 320.0 Å³ per formula unit, relative energy 17.2 kJ/mol; a = 13.358 Å, b = 13.585 Å, c = 9.633 Å, β = 132.9 °
   Na: 6 to 8 O at 2.30–2.96 Å
   Co: 6 O at 1.94–2.11 Å
   P: 4 O at 1.51–1.55 Å
   C: 3 O at 1.27–1.29 Å
   O: 0 to 1 C at 1.27–1.29 Å, 0 to 1 Co at 1.94–2.11 Å, 1 to 4 Na at 2.30–2.96 Å, 0 to 1 P at 1.51–1.55 Å

Crystal structures of Na5Cr2C4PO16

A) Fdd2, 320.7 Å³ per formula unit, energy above the lowest 100.3 kJ/mol; a = 13.581 Å, b = 13.629 Å, c = 13.860 Å
   Na: 6 O at 2.22–2.60 Å
   Cr: 6 O at 1.96–2.00 Å
   P: 4 O at 1.53–1.55 Å
   C: 3 O at 1.27–1.29 Å
   O: 0 to 1 C at 1.27–1.29 Å, 0 to 1 Cr at 1.96–2.00 Å, 1 to 3 Na at 2.22–2.60 Å, 0 to 1 P at 1.53–1.55 Å

B) C2/c, 315.4 Å³ per formula unit, energy above the lowest 0.0 kJ/mol; a = 13.579 Å, b = 13.513 Å, c = 9.613 Å, β = 134.3 °
   Na: 6 to 8 O at 2.25–3.04 Å
   Cr: 6 O at 1.97–1.99 Å
   P: 4 O at 1.53–1.55 Å
   C: 3 O at 1.27–1.29 Å
   O: 0 to 1 C at 1.27–1.29 Å, 0 to 1 Cr at 1.97–1.99 Å, 1 to 4 Na at 2.25–3.04 Å, 0 to 1 P at 1.53–1.55 Å